Polymorphs of NbO2 (computed, from a machine-learned potential, ±7 meV/atom)

1) I-4, 45.7 Å³ per formula unit, relative energy 322 meV/atom
   Nb: 5 to 6 O at 1.79–2.32 Å, 0 to 1 Nb at 2.85 Å
   O: 2 to 3 Nb at 1.79–2.32 Å

2) I4_1/a, 34.8 Å³ per formula unit, relative energy 1 meV/atom
   Nb: 6 O at 1.91–2.17 Å, 1 Nb at 2.67 Å
   O: 3 Nb at 1.91–2.17 Å

3) Pbca, 32.0 Å³ per formula unit, relative energy 64 meV/atom
   Nb: 7 O at 2.01–2.17 Å
   O: 3 to 4 Nb at 2.01–2.17 Å

4) Cmcm, 36.3 Å³ per formula unit, relative energy 414 meV/atom
   Nb: 6 O at 2.02–2.09 Å
   O: 3 Nb at 2.02–2.09 Å

5) I4_1/a, 34.7 Å³ per formula unit, relative energy 0 meV/atom
   Nb: 6 O at 1.91–2.16 Å, 1 Nb at 2.67 Å
   O: 3 Nb at 1.91–2.16 Å

6) P1, 41.2 Å³ per formula unit, relative energy 273 meV/atom
   Nb: 4 to 7 O at 1.77–2.83 Å, 0 to 3 Nb at 2.53–2.90 Å
   O: 2 to 4 Nb at 1.77–2.83 Å

Polymorphs of NbOF3 (±3 kJ/mol)

A) P2_1/c, 68.3 Å³ per formula unit, relative energy 22.5 kJ/mol
   Nb: 2 O at 1.75–2.18 Å, 4 F at 1.84–2.09 Å
   O: 2 Nb at 1.75–2.18 Å
   F: 1 to 2 Nb at 1.84–2.09 Å

B) P-1, 84.6 Å³ per formula unit, relative energy 28.2 kJ/mol
   Nb: 2 O at 1.78–2.05 Å, 4 F at 1.84–2.27 Å
   O: 2 Nb at 1.78–2.05 Å
   F: 1 to 2 Nb at 1.84–2.27 Å

C) P-1, 84.9 Å³ per formula unit, relative energy 28.2 kJ/mol
   Nb: 2 O at 1.78–2.06 Å, 4 F at 1.84–2.27 Å
   O: 2 Nb at 1.78–2.06 Å
   F: 1 to 2 Nb at 1.84–2.27 Å

D) P2_12_12_1, 64.8 Å³ per formula unit, relative energy 0.0 kJ/mol
   Nb: 2 O at 1.77–2.06 Å, 4 F at 1.85–2.21 Å
   O: 2 Nb at 1.77–2.06 Å
   F: 1 to 2 Nb at 1.85–2.21 Å

Polymorphs of NbP (±1.3 kJ/mol)

1) I4_1md, 31.4 Å³ per formula unit, energy above the lowest 0.0 kJ/mol
   Nb: 6 P at 2.53 Å, 8 Nb at 3.29–3.33 Å
   P: 6 Nb at 2.53 Å

2) P-6m2, 31.4 Å³ per formula unit, energy above the lowest 2.6 kJ/mol
   Nb: 6 P at 2.53 Å, 8 Nb at 3.31–3.32 Å
   P: 6 Nb at 2.53 Å

Polymorphs of NbP2 (±7 meV/atom)

1) C2/m, 47.3 Å³ per formula unit, energy above the lowest 0 meV/atom; a = 8.858 Å, b = 3.254 Å, c = 7.516 Å, β = 119.1 °
   Nb (0.340, 0.500, 0.800): 8 P at 2.57–2.62 Å, 3 Nb at 2.96–3.25 Å
   P (0.096, 0.500, 0.898): 5 Nb at 2.59–2.62 Å
   P (0.133, 0.000, 0.525): 1 P at 2.19 Å, 3 Nb at 2.57 Å

2) I4_1/amd, 51.3 Å³ per formula unit, energy above the lowest 461 meV/atom; a = 6.052 Å, c = 11.194 Å; origin choice 2
   Nb (0.000, 0.000, 0.500): 6 P at 2.48–2.59 Å, 6 Nb at 3.03–3.52 Å
   P (0.000, 0.427, 0.728): 1 P at 2.15 Å, 3 Nb at 2.48–2.59 Å

Polymorphs of NbP2S8

1) P-4n2, 258.5 Å³ per formula unit, relative energy 0 meV/atom; a = 11.999 Å, c = 7.182 Å
   Nb (0.417, 0.917, 0.750): 8 S at 2.50–2.67 Å, 1 Nb at 2.83 Å
   P (0.576, 0.328, 0.574): 4 S at 1.98–2.12 Å
   S (0.560, 0.941, 0.999): 1 S at 2.02 Å, 2 Nb at 2.50 Å
   S (0.687, 0.214, 0.503): 1 P at 1.98 Å, 1 Nb at 2.67 Å
   S (0.645, 0.480, 0.667): 2 P at 2.10 Å
   S (0.276, 0.513, 0.207): 1 P at 1.99 Å, 1 Nb at 2.60 Å

2) Cmce, 275.0 Å³ per formula unit, relative energy 5 meV/atom; a = 20.125 Å, b = 11.545 Å, c = 9.467 Å
   Nb (0.571, 0.000, 0.000): 8 S at 2.49–2.65 Å, 1 Nb at 2.85 Å
   P (0.689, 0.814, 0.016): 4 S at 1.99–2.12 Å
   S (0.782, 0.147, 0.078): 2 P at 2.10–2.12 Å
   S (0.887, 0.310, 0.880): 1 P at 1.99 Å, 1 Nb at 2.61 Å
   S (0.667, 0.075, 0.832): 1 P at 1.99 Å, 1 Nb at 2.65 Å
   S (0.500, 0.986, 0.783): 1 S at 2.02 Å, 2 Nb at 2.50 Å
   S (0.500, 0.144, 0.875): 1 S at 2.02 Å, 2 Nb at 2.49 Å

Polymorphs of NbP4O12 (±11 kJ/mol)

A) C2/c, 217.6 Å³ per formula unit, energy above the lowest 48.0 kJ/mol
   Nb: 6 O at 1.97–2.08 Å
   P: 4 O at 1.44–1.62 Å
   O: 1 to 2 P at 1.44–1.62 Å, 0 to 1 Nb at 1.97–2.08 Å

B) C2/c, 218.1 Å³ per formula unit, energy above the lowest 8.2 kJ/mol
   Nb: 6 O at 1.95–2.09 Å
   P: 4 O at 1.45–1.60 Å
   O: 1 to 2 P at 1.45–1.60 Å, 0 to 1 Nb at 1.95–2.09 Å

C) Pbcn, 207.6 Å³ per formula unit, energy above the lowest 0.0 kJ/mol
   Nb: 8 O at 2.02–2.29 Å
   P: 4 O at 1.47–1.60 Å
   O: 1 to 2 P at 1.47–1.60 Å, 0 to 1 Nb at 2.02–2.29 Å